Crystal structures (computed, from a machine-learned potential, ±1.2 kcal/mol per atom)

NdCo2As2
Space group I4/mmm (No. 139), 10 atoms in the conventional cell
Cell: a = 4.020 Å, c = 10.045 Å
Nd ×2 at 0.5000 0.5000 0.5000
Co ×4 at 0.5000 0.0000 0.7500
As ×4 at 0.5000 0.5000 0.8683
Volume 81.2 Å³ per formula unit, formation energy -97 kcal/mol

---

PdZr2H2
Space group I4/mmm (No. 139), 10 atoms in the conventional cell
Cell: a = 3.221 Å, c = 12.208 Å
Zr ×4 at 0.5000 0.5000 0.1425
H ×4 at 0.0000 0.5000 0.2500
Pd ×2 at 0.5000 0.5000 0.5000
Volume 63.3 Å³ per formula unit, formation energy -68 kcal/mol

---

Cu3Al2S6
Space group I-42d (No. 122), 44 atoms in the conventional cell
Cell: a = 5.157 Å, c = 31.058 Å
Al ×8 at 0.0000 0.5000 0.4199
Cu ×8 at 0.0000 0.0000 0.3312
Cu ×4 at 0.5000 0.5000 0.5000
S ×16 at 0.7389 0.2383 0.2894
S ×8 at 0.2460 0.7500 0.1250
Volume 206.5 Å³ per formula unit, formation energy -152 kcal/mol